## Relaxed crystal structure (computed, ±1.2 kcal/mol per atom)

Pr2NiGa12
Space group P4/nbm (No. 125), 30 atoms in the conventional cell, origin choice 2
Cell: a = 5.977 Å, c = 15.363 Å
Pr ×4 at 0.7500 0.2500 0.2441
Ga ×4 at 0.2500 0.2500 0.1829
Ga ×4 at 0.2500 0.2500 0.3404
Ga ×8 at 0.5005 0.0005 0.9163
Ga ×8 at 0.5758 0.0758 0.4288
Ni ×2 at 0.7500 0.2500 0.0000
Volume 274.4 Å³ per formula unit, formation energy -171 kcal/mol